# Mixtures of solids and their lowest-energy products at 0 K (computed, machine-learned potential)

5 Cs2Se + 6 PdSe2 ⟶ 3 Cs2Se3 + 2 Cs2Pd3Se4   -126 ± 20 kcal/mol
LiBr + Cr: no products of lower energy found
CF4 + DyF3: no products of lower energy found
3 NdI3 + Dy ⟶ DyI3 + 3 NdI2   -27 ± 6 kcal/mol
3 PbF4 + 4 Al ⟶ 3 Pb + 4 AlF3   -802 ± 9 kcal/mol
SiO2 + TcO2: no products of lower energy found
As2O5 + WO3: no products of lower energy found
Hg2Cl2 + HfCl4: no products of lower energy found

# Isostructural CsCu3J2Se5, J = Sm, Gd, Tb, Dy, Ho, Er, Tm and Lu, Cmcm (No. 63) (±0.03 eV per atom)

compound: CsCu3Sm2Se5, CsCu3Gd2Se5, CsCu3Tb2Se5, CsCu3Dy2Se5, CsCu3Ho2Se5, CsCu3Er2Se5, CsCu3Tm2Se5, CsCu3Lu2Se5
a (Å): 4.155, 4.126, 4.115, 4.120, 4.111, 4.102, 4.089, 4.057
b (Å): 14.568, 14.573, 14.555, 14.529, 14.520, 14.507, 14.519, 14.536
c (Å): 17.462, 17.328, 17.244, 17.200, 17.144, 17.092, 17.043, 16.936
volume per formula unit (Å³): 264.3, 260.4, 258.2, 257.4, 255.9, 254.3, 253.0, 249.7
J–Se distance (Å): 2.84, 2.82, 2.81, 2.79, 2.78, 2.77, 2.76, 2.75
formation energy (eV per formula unit): -14.97, -14.94, -15.04, -15.18, -15.19, -15.20, -15.03, -14.83

# Solid-state reactions, energies at 0 K

2 Cs2Se + HfTe2 = 2 Cs2Te + HfSe2   -28 ± 6 kcal/mol
Al2Te3 + Lu2Se3 = Al2Se3 + Lu2Te3   6 ± 7 kcal/mol
Rb2S + CaCl2 = 2 RbCl + CaS   -47 ± 3 kcal/mol

Cs2Se + 2 Bi2Se3 = Cs2Bi4Se7   -129 ± 40 kJ/mol
TaF5 + PbF2 = PbTaF7   -72 ± 6 kJ/mol
MgCl2 + LiCl = LiMgCl3   4 ± 4 kJ/mol
3 CsF + TbF3 = Cs3TbF6   -3 ± 7 kJ/mol
2 EuCl2 + TlCl = TlEu2Cl5   -12 ± 6 kJ/mol
CaF2 + BiF3 = CaBiF5   14 ± 5 kJ/mol
Cs2O + 2 BaO = Cs2Ba2O3   29 ± 11 kJ/mol
3 TiO2 + 2 BaO = Ba2Ti3O8   -57 ± 20 kJ/mol

# Relaxed crystal structures (±0.07 eV/atom)

### Cs2MgH12Se2O14
Space group P2_1/c (No. 14), 62 atoms in the conventional cell
Cell: a = 6.430 Å, b = 12.892 Å, c = 9.450 Å, β = 106.01 °
Cs ×4; neighbours 11 O at 3.03–3.97 Å
Mg ×2; neighbours 6 O at 2.04–2.09 Å
H ×4; neighbours 1 O at 0.98 Å
H ×4; neighbours 1 O at 0.98 Å
H ×4; neighbours 1 O at 0.98 Å
H ×4; neighbours 1 O at 0.98 Å
H ×4; neighbours 1 O at 0.98 Å
H ×4; neighbours 1 O at 0.98 Å
Se ×4; neighbours 4 O at 1.63 Å
O ×4; neighbours 2 H at 0.98 Å, 1 Mg at 2.04 Å, 1 Cs at 3.85 Å
O ×4; neighbours 1 Se at 1.63 Å, 3 Cs at 3.32–3.53 Å
O ×4; neighbours 2 H at 0.98 Å, 1 Mg at 2.09 Å, 1 Cs at 3.31 Å
O ×4; neighbours 1 Se at 1.64 Å, 2 Cs at 3.07–3.11 Å
O ×4; neighbours 2 H at 0.98 Å, 1 Mg at 2.08 Å, 1 Cs at 3.39 Å
O ×4; neighbours 1 Se at 1.64 Å, 1 Cs at 3.07 Å
O ×4; neighbours 1 Se at 1.64 Å, 2 Cs at 3.03–3.97 Å
Volume 376.5 Å³ per formula unit, formation energy -1.382 eV/atom

---

### U2PN2
Space group P-3m1 (No. 164), 5 atoms in the conventional cell
Cell: a = 3.795 Å, c = 6.522 Å
U ×2; neighbours 4 N at 2.27 Å, 3 P at 2.85 Å
P ×1; neighbours 6 U at 2.85 Å
N ×2; neighbours 4 U at 2.27 Å
Volume 81.3 Å³ per formula unit, formation energy -1.539 eV/atom
Same arrangement of atoms: Er2SeO2, Nd2TeS2, Cu2TbS2, Eu2SeO2

---

### CsRb2InBr6
Space group Fm-3m (No. 225), 40 atoms in the conventional cell
Cell: a = 11.837 Å
Cs ×4; neighbours 6 Br at 3.28 Å
Rb ×8; neighbours 12 Br at 4.20 Å
In ×4; neighbours 6 Br at 2.64 Å
Br ×24; neighbours 1 In at 2.64 Å, 1 Cs at 3.28 Å, 4 Rb at 4.20 Å
Volume 414.6 Å³ per formula unit, formation energy -1.541 eV/atom
Same arrangement of atoms: LaEu2SbO6, Sr2MnWO6, CsRb2AlBr6, Rb2KTlBr6

---

### BaMg2Sb2
Space group P-3m1 (No. 164), 5 atoms in the conventional cell
Cell: a = 4.751 Å, c = 8.089 Å
Ba ×1; neighbours 6 Sb at 3.49 Å, 6 Mg at 4.09 Å, 6 Ba at 4.75 Å
Mg ×2; neighbours 4 Sb at 2.88 Å, 3 Mg at 3.40 Å, 3 Ba at 4.09 Å
Sb ×2; neighbours 4 Mg at 2.88 Å, 3 Ba at 3.49 Å
Volume 158.1 Å³ per formula unit, formation energy -0.953 eV/atom
Same arrangement of atoms: BaCd2As2, Mg2EuAs2, EuZn2P2, EuCd2P2

---

### Li4MnF7
Space group P-1 (No. 2), 24 atoms in the conventional cell
Cell: a = 5.148 Å, b = 6.776 Å, c = 8.145 Å, α = 71.72 °, β = 74.87 °, γ = 80.32 °
Li ×2; neighbours 4 F at 1.76–1.94 Å
Li ×2; neighbours 4 F at 1.82–1.91 Å
Li ×2; neighbours 5 F at 1.78–2.24 Å
Li ×2; neighbours 4 F at 1.76–2.00 Å
Mn ×2; neighbours 6 F at 1.85–2.16 Å
F ×2; neighbours 1 Mn at 1.85 Å, 2 Li at 1.91–1.94 Å
F ×2; neighbours 2 Li at 1.82 Å, 1 Mn at 2.03 Å
F ×2; neighbours 3 Li at 1.76–1.78 Å
F ×2; neighbours 3 Li at 1.85–1.90 Å, 1 Mn at 2.16 Å
F ×2; neighbours 1 Mn at 1.85 Å, 2 Li at 1.88–2.01 Å
F ×2; neighbours 1 Mn at 1.87 Å, 2 Li at 1.90 Å
F ×2; neighbours 1 Mn at 1.87 Å, 3 Li at 1.97–2.24 Å
Volume 129.6 Å³ per formula unit, formation energy -3.027 eV/atom

---

### Na3Mn3O8
Space group P4_332 (No. 212), 56 atoms in the conventional cell
Cell: a = 8.602 Å
Na ×8; neighbours 4 O at 2.14–2.23 Å
Na ×4; neighbours 6 O at 2.40 Å
Mn ×12; neighbours 6 O at 1.84–1.94 Å
O ×24; neighbours 2 Mn at 1.84–1.90 Å, 2 Na at 2.23–2.40 Å
O ×8; neighbours 3 Mn at 1.94 Å, 1 Na at 2.14 Å
Volume 159.1 Å³ per formula unit, formation energy -1.831 eV/atom

---

### DyLuO3
Space group Pnma (No. 62), 20 atoms in the conventional cell
Cell: a = 5.854 Å, b = 8.229 Å, c = 5.576 Å
Dy ×4; neighbours 8 O at 2.23–3.03 Å
Lu ×4; neighbours 6 O at 2.17–2.26 Å
O ×4; neighbours 2 Dy at 2.23–2.34 Å, 2 Lu at 2.26 Å
O ×8; neighbours 2 Lu at 2.17–2.19 Å, 3 Dy at 2.23–3.03 Å
Volume 67.2 Å³ per formula unit, formation energy -3.864 eV/atom

---

### Ti2P2O11
Space group P-1 (No. 2), 30 atoms in the conventional cell
Cell: a = 5.102 Å, b = 8.954 Å, c = 9.601 Å, α = 75.14 °, β = 79.48 °, γ = 79.57 °
Ti ×2; neighbours 4 O at 1.69–1.87 Å
Ti ×2; neighbours 6 O at 1.89–2.00 Å
P ×2; neighbours 4 O at 1.52–1.54 Å
P ×2; neighbours 4 O at 1.51–1.56 Å
O ×2; neighbours 1 P at 1.52 Å, 1 Ti at 1.89 Å
O ×2; neighbours 1 P at 1.52 Å, 1 Ti at 1.92 Å
O ×2; neighbours 1 P at 1.54 Å, 1 Ti at 1.85 Å
O ×2; neighbours 1 P at 1.52 Å, 1 Ti at 1.92 Å
O ×2; neighbours 1 P at 1.51 Å, 1 Ti at 1.95 Å
O ×2; neighbours 1 P at 1.52 Å, 1 Ti at 1.92 Å
O ×2; neighbours 1 P at 1.56 Å, 1 Ti at 1.85 Å
O ×2; neighbours 1 P at 1.54 Å, 1 Ti at 1.87 Å
O ×2; neighbours 2 Ti at 1.69–2.00 Å
O ×2; neighbours 1 O at 1.21 Å
O ×2; neighbours 1 O at 1.21 Å
Volume 206.3 Å³ per formula unit, formation energy -2.464 eV/atom

# Solid-state reactions, energies at 0 K

Cs2Se + BeBr2 → 2 CsBr + BeSe   -2.85 ± 0.18 eV
3 AgCl + GaF3 → 3 AgF + GaCl3   3.97 ± 0.07 eV
Mg3N2 + 3 ZnSe → 3 MgSe + Zn3N2   0.70 ± 0.4 eV
2 Na3N + 3 SrTe → 3 Na2Te + Sr3N2   -2.47 ± 0.5 eV
Na2O + Rb2Te → Na2Te + Rb2O   1.12 ± 0.18 eV
3 Cs2Se + 2 YBr3 → 6 CsBr + Y2Se3   -6.95 ± 0.5 eV
KBr + CsCl → KCl + CsBr   -0.06 ± 0.03 eV
2 MgSe + ZrI4 → 2 MgI2 + ZrSe2   -0.93 ± 0.3 eV
ScBr3 + YF3 → ScF3 + YBr3   -0.43 ± 0.06 eV
2 YN + Nd2S3 → Y2S3 + 2 NdN   1.32 ± 0.3 eV

# Mixtures of solids and their lowest-energy products at 0 K

Cs2Se + Cd: no products of lower energy found
23 TiS2 + 23 Pt -> 14 PtS + 3 TiPt3 + 4 Ti5S8   -108 ± 30 kcal/mol
3 RuSe2 + 4 Nd -> 3 Ru + 2 Nd2Se3   -392 ± 11 kcal/mol
PBr5 + DyBr3: no products of lower energy found
CuF2 + CF4: no products of lower energy found
ZnCl2 + Cr: no products of lower energy found
Ho2O3 + Pd: no products of lower energy found
EuBr3 + CsBr: no products of lower energy found
GeBr4 + AuBr3: no products of lower energy found
Pm2S3 + Er -> ErS + 2 PmS   -53 ± 5 kcal/mol

Cs2Se + MgSe: no products of lower energy found

8 CrF3 + 6 Ti ⟶ 5 Cr + 3 CrF2 + 6 TiF3
Formation energies (kJ/mol): CrF3 -1148; Ti 0; Cr 0; CrF2 -780; TiF3 -1386.
ΔE = 5×(0) + 3×(-780) + 6×(-1386) − 8×(-1148) − 6×(0) = -1472 ± 70 kJ/mol

IrSe2 + Li2Se: no products of lower energy found

3 SiI4 + 4 Pm ⟶ 3 Si + 4 PmI3
Formation energies (kJ/mol): SiI4 -206.85; Pm 0.00; Si 0.00; PmI3 -601.04.
ΔE = 3×(0.00) + 4×(-601.04) − 3×(-206.85) − 4×(0.00) ≈ -1784 ± 40 kJ/mol

2 Y2Te3 + 3 CuTe ⟶ YTe3 + 3 YCuTe2
Formation energies (kJ/mol): Y2Te3 -811.8; CuTe -25.1; YTe3 -421.6; YCuTe2 -428.7.
ΔE = 1×(-421.6) + 3×(-428.7) − 2×(-811.8) − 3×(-25.1) ≈ -9 ± 50 kJ/mol

PbS + Ho2S3 ⟶ PbHo2S4
Formation energies (kJ/mol): PbS -95.5; Ho2S3 -1154.8; PbHo2S4 -1253.2.
ΔE = 1×(-1253.2) − 1×(-95.5) − 1×(-1154.8) ≈ -3 ± 15 kJ/mol

3 TcF4 + 4 Pr ⟶ 3 Tc + 4 PrF3
Formation energies (kJ/mol): TcF4 -981.3; Pr 0.0; Tc 0.0; PrF3 -1699.9.
ΔE = 3×(0.0) + 4×(-1699.9) − 3×(-981.3) − 4×(0.0) ≈ -3856 ± 40 kJ/mol

Sc2Te3 + WTe2: no products of lower energy found